# Relaxed crystal structures (computed, machine-learned potential, ±0.07 eV/atom)

### Mg14TiCd
Space group Amm2 (No. 38), 32 atoms in the conventional cell
Cell: a = 10.101 Å, b = 6.310 Å, c = 10.976 Å
Mg ×2 at 0.0000 0.5000 0.6663; neighbours 12 Mg at 3.13–3.17 Å
Mg ×2 at 0.0000 0.0000 0.6666; neighbours 12 Mg at 3.15–3.19 Å
Mg ×4 at 0.5000 0.7537 0.4171; neighbours 8 Mg at 3.06–3.20 Å, 2 Cd at 3.13–3.20 Å, 2 Ti at 3.14–3.20 Å
Mg ×4 at 0.0000 0.7495 0.4171; neighbours 12 Mg at 3.15–3.19 Å
Mg ×8 at 0.2578 0.7458 0.5851; neighbours 1 Ti at 3.04 Å, 1 Cd at 3.05 Å, 10 Mg at 3.06–3.23 Å
Mg ×4 at 0.2534 0.0000 0.3298; neighbours 1 Ti at 3.05 Å, 11 Mg at 3.09–3.23 Å
Mg ×4 at 0.2551 0.5000 0.3321; neighbours 1 Cd at 3.08 Å, 11 Mg at 3.09–3.18 Å
Ti ×2 at 0.5000 0.5000 0.6690; neighbours 10 Mg at 3.04–3.20 Å, 2 Cd at 3.16 Å
Cd ×2 at 0.5000 0.0000 0.6651; neighbours 10 Mg at 3.05–3.20 Å, 2 Ti at 3.16 Å
Volume 349.8 Å³ per formula unit, formation energy 0.025 eV/atom

---

### SrMg14Sb
Space group P-6m2 (No. 187), 16 atoms in the conventional cell
Cell: a = 6.559 Å, c = 10.486 Å
Sr ×1 at 0.6667 0.3333 0.0000; neighbours 12 Mg at 3.28–3.36 Å
Mg ×3 at 0.6803 0.8401 0.0000; neighbours 10 Mg at 3.15–3.41 Å, 2 Sr at 3.28 Å
Mg ×3 at 0.6555 0.8277 0.5000; neighbours 10 Mg at 3.14–3.39 Å, 2 Sb at 3.28 Å
Mg ×6 at 0.8368 0.1632 0.2624; neighbours 10 Mg at 3.14–3.35 Å, 1 Sb at 3.15 Å, 1 Sr at 3.36 Å
Mg ×2 at 0.3333 0.6667 0.2416; neighbours 12 Mg at 3.21–3.29 Å
Sb ×1 at 0.6667 0.3333 0.5000; neighbours 12 Mg at 3.15–3.28 Å
Volume 390.7 Å³ per formula unit, formation energy -0.001 eV/atom
Same arrangement of atoms: Mg14TiW, Mg14VBi, Mg14HfCd, LiMg14Ni

---

### Hg2PbS2I2
Space group P4/mbm (No. 127), 28 atoms in the conventional cell
Cell: a = 13.451 Å, c = 4.585 Å
Hg ×8 at 0.6680 0.5878 0.0000; neighbours 2 S at 2.38 Å, 4 I at 3.28–3.43 Å
Pb ×4 at 0.8665 0.3665 0.5000; neighbours 4 S at 2.98 Å, 3 I at 3.32–3.42 Å
S ×8 at 0.5743 0.7383 0.0000; neighbours 2 Hg at 2.38 Å, 2 Pb at 2.98 Å
I ×4 at 0.6919 0.1919 0.5000; neighbours 4 Hg at 3.28 Å, 1 Pb at 3.32 Å
I ×2 at 0.5000 0.0000 0.0000; neighbours 4 Pb at 3.42 Å
I ×2 at 0.0000 0.0000 0.5000; neighbours 8 Hg at 3.43 Å
Volume 207.4 Å³ per formula unit, formation energy -0.405 eV/atom

---

### LiPaRu2
Space group Fm-3m (No. 225), 16 atoms in the conventional cell
Cell: a = 6.359 Å
Li ×4 at 0.5000 0.5000 0.5000; neighbours 8 Ru at 2.75 Å, 6 Pa at 3.18 Å
Pa ×4 at 0.0000 0.0000 0.0000; neighbours 8 Ru at 2.75 Å, 6 Li at 3.18 Å, 12 Pa at 4.50 Å
Ru ×8 at 0.7500 0.7500 0.2500; neighbours 4 Pa at 2.75 Å, 4 Li at 2.75 Å, 6 Ru at 3.18 Å
Volume 64.3 Å³ per formula unit, formation energy -0.246 eV/atom
Same arrangement of atoms: SmPd2Bi, YbScRh2, MgLuRh2

---

### CoSb2O4
Space group P4_2/mbc (No. 135), 28 atoms in the conventional cell
Cell: a = 8.468 Å, c = 5.906 Å
Co ×4 at 0.0000 0.5000 0.7500; neighbours 6 O at 2.07–2.13 Å
Sb ×8 at 0.8355 0.8252 0.0000; neighbours 3 O at 1.93–1.99 Å
O ×8 at 0.3591 0.9021 0.0000; neighbours 1 Sb at 1.93 Å, 2 Co at 2.07 Å
O ×8 at 0.8221 0.3221 0.2500; neighbours 2 Sb at 1.99 Å, 1 Co at 2.13 Å
Volume 105.9 Å³ per formula unit, formation energy -1.442 eV/atom
Same arrangement of atoms: MgSb2O4, NiSb2O4, MnSb2O4, CoAs2O4

---

### NdFeCoSi2
Space group I-4m2 (No. 119), 10 atoms in the conventional cell
Cell: a = 3.973 Å, c = 9.781 Å
Nd ×2 at 0.0000 0.5000 0.2500; neighbours 10 Si at 3.10–3.58 Å, 4 Co at 3.15 Å, 4 Fe at 3.15 Å, 4 Nd at 3.97 Å
Fe ×2 at 0.0000 0.0000 0.5000; neighbours 4 Si at 2.29 Å, 4 Co at 2.81 Å, 4 Nd at 3.15 Å
Co ×2 at 0.5000 0.5000 0.5000; neighbours 4 Si at 2.29 Å, 4 Fe at 2.81 Å, 4 Nd at 3.15 Å
Si ×4 at 0.5000 0.0000 0.3837; neighbours 2 Co at 2.29 Å, 2 Fe at 2.29 Å, 1 Si at 2.62 Å, 5 Nd at 3.10–3.58 Å
Volume 77.2 Å³ per formula unit, formation energy -0.706 eV/atom
Same arrangement of atoms: TbIrRhSi2, LaRuIrGe2, CeNiCuSi2, CeRuCuSi2

* * *

# Relaxed crystal structures (±1.2 kcal/mol per atom)

Er2NiAs2
Space group P6_3/mmc (No. 194), 10 atoms in the conventional cell
Cell: a = 4.060 Å, c = 13.863 Å
Er ×4 at 0.6667 0.3333 0.8825
Ni ×2 at 0.0000 0.0000 0.7500
As ×2 at 0.0000 0.0000 0.0000
As ×2 at 0.6667 0.3333 0.2500
Volume 99.0 Å³ per formula unit, formation energy -163 kcal/mol

---

Na2La3TaP4S2O24
Space group P1 (No. 1), 108 atoms in the conventional cell
Cell: a = 8.469 Å, b = 8.538 Å, c = 24.535 Å, α = 88.32 °, β = 89.18 °, γ = 64.28 °
Na: neighbours 4 to 7 O at 2.26–3.01 Å
La: neighbours 7 to 8 O at 2.27–3.40 Å
Ta: neighbours 6 O at 1.89–2.13 Å
P: neighbours 4 O at 1.49–1.60 Å
S: neighbours 4 O at 1.45–1.52 Å
O: neighbours 0 to 1 S at 1.45–1.52 Å, 0 to 2 La at 2.27–3.40 Å, 0 to 1 P at 1.49–1.60 Å, 0 to 1 Na at 2.26–3.01 Å, 0 to 1 Ta at 1.89–2.13 Å
Volume 532.6 Å³ per formula unit, formation energy -2286 kcal/mol

---

Sr2CuCrSO3
Space group P4/nmm (No. 129), 16 atoms in the conventional cell, origin choice 2
Cell: a = 3.891 Å, c = 15.275 Å
Sr ×2 at 0.7500 0.7500 0.1847
Sr ×2 at 0.7500 0.7500 0.4119
Cr ×2 at 0.2500 0.2500 0.3054
Cu ×2 at 0.7500 0.2500 0.0000
S ×2 at 0.2500 0.2500 0.0933
O ×4 at 0.7500 0.2500 0.2882
O ×2 at 0.2500 0.2500 0.4286
Volume 115.6 Å³ per formula unit, formation energy -430 kcal/mol

---

MgPd2Sn
Space group Fm-3m (No. 225), 16 atoms in the conventional cell
Cell: a = 6.379 Å
Mg ×4 at 0.0000 0.5000 0.0000
Sn ×4 at 0.5000 0.5000 0.0000
Pd ×8 at 0.2500 0.7500 0.7500
Volume 64.9 Å³ per formula unit, formation energy -69 kcal/mol